Relaxed crystal structures (computed, machine-learned potential, ±1.2 kcal/mol per atom)

### Li2Fe3F8
Space group P-1 (No. 2), 13 atoms in the conventional cell
Cell: a = 5.246 Å, b = 5.612 Å, c = 5.773 Å, α = 73.09 °, β = 89.99 °, γ = 62.47 °
Li ×2 at 0.4516 0.0861 0.2473
Fe ×1 at 0.0000 0.0000 0.0000
Fe ×2 at 0.2385 0.5276 0.6426
F ×2 at 0.5487 0.2284 0.9421
F ×2 at 0.5114 0.2652 0.4600
F ×2 at 0.9335 0.7543 0.3189
F ×2 at 0.9583 0.7664 0.8137
Volume 142.4 Å³ per formula unit, formation energy -799 kcal/mol

### PtSn4
Space group Ccce (No. 68), 20 atoms in the conventional cell, origin choice 2
Cell: a = 6.386 Å, b = 11.297 Å, c = 6.358 Å
Sn ×16 at 0.6661 0.8773 0.9159
Pt ×4 at 0.0000 0.7500 0.7500
Volume 114.7 Å³ per formula unit, formation energy -34 kcal/mol

### MgTbZn2
Space group Fm-3m (No. 225), 16 atoms in the conventional cell
Cell: a = 6.793 Å
Tb ×4 at 0.5000 0.5000 0.0000
Mg ×4 at 0.0000 0.0000 0.5000
Zn ×8 at 0.7500 0.7500 0.2500
Volume 78.4 Å³ per formula unit, formation energy -30 kcal/mol